# Crystal structure (calculated, machine-learned potential, ±3 kJ/mol per atom)

Li3VO4
Space group Pmn2_1 (No. 31), 16 atoms in the conventional cell
Cell: a = 6.272 Å, b = 5.406 Å, c = 4.913 Å
Li ×4 at 0.7475 0.1678 0.0100
Li ×2 at 0.0000 0.6673 0.0105
V ×2 at 0.5000 0.6698 0.0010
O ×4 at 0.7254 0.8201 0.1109
O ×2 at 0.5000 0.6726 0.6531
O ×2 at 0.0000 0.6317 0.6094
Volume 83.3 Å³ per formula unit, formation energy -1941 kJ/mol